# Crystal structures of Li5Fe3O8 (computed, machine-learned potential, ±10 kJ/mol)

1) Cc, 137.3 Å³ per formula unit, energy above the lowest 1.3 kJ/mol; a = 5.704 Å, b = 9.956 Å, c = 9.679 Å, β = 92.1 °
   Li: 6 O at 1.99–2.37 Å
   Fe: 6 O at 1.83–2.09 Å
   O: 2 to 3 Fe at 1.83–2.09 Å, 3 to 4 Li at 1.99–2.37 Å
2) Cmc2_1, 137.3 Å³ per formula unit, energy above the lowest 0.0 kJ/mol; a = 5.769 Å, b = 9.844 Å, c = 9.669 Å
   Li: 6 O at 1.97–2.29 Å
   Fe: 6 O at 1.83–2.07 Å
   O: 2 to 3 Fe at 1.83–2.07 Å, 3 to 4 Li at 1.97–2.29 Å

# Crystal structures of Li5Fe3Sb2O10 (±7 meV/atom)

a) P1, 202.4 Å³ per formula unit, energy above the lowest 0 meV/atom; a = 6.753 Å, b = 8.005 Å, c = 8.195 Å, α = 89.3 °, β = 89.6 °, γ = 66.0 °
   Li: 4 to 6 O at 1.87–2.46 Å
   Fe: 5 to 6 O at 1.93–2.51 Å
   Sb: 5 to 6 O at 1.93–2.45 Å
   O: 0 to 2 Sb at 1.93–2.45 Å, 1 to 4 Li at 1.87–2.46 Å, 0 to 3 Fe at 1.93–2.51 Å

b) P1, 200.5 Å³ per formula unit, energy above the lowest 1 meV/atom; a = 5.187 Å, b = 5.281 Å, c = 14.941 Å, α = 85.7 °, β = 86.0 °, γ = 79.7 °
   Li: 4 to 6 O at 1.90–2.44 Å
   Fe: 6 O at 1.93–2.45 Å
   Sb: 3 to 6 O at 1.91–2.10 Å
   O: 0 to 2 Sb at 1.91–2.10 Å, 1 to 4 Li at 1.90–2.44 Å, 0 to 3 Fe at 1.93–2.45 Å

c) P1, 206.0 Å³ per formula unit, energy above the lowest 14 meV/atom; a = 5.136 Å, b = 5.213 Å, c = 7.880 Å, α = 96.6 °, β = 92.4 °, γ = 99.9 °
   Li: 5 to 6 O at 1.93–2.44 Å
   Fe: 6 O at 1.92–2.13 Å
   Sb: 5 O at 2.06–2.28 Å
   O: 1 to 3 Fe at 1.92–2.13 Å, 2 to 3 Li at 1.93–2.44 Å, 0 to 2 Sb at 2.06–2.28 Å